## Crystal structures (calculated, ±0.05 eV per atom)

KLiB2H8
Space group Pnma (No. 62), 48 atoms in the conventional cell
Cell: a = 7.721 Å, b = 4.409 Å, c = 13.143 Å
K ×4 at 0.8471 0.2500 0.1321; neighbours 15 H at 2.65–3.17 Å, 7 B at 3.30–3.34 Å
Li ×4 at 0.6824 0.2500 0.8650; neighbours 8 H at 1.95–2.31 Å, 4 B at 2.44–2.55 Å
B ×4 at 0.7513 0.2500 0.4548; neighbours 4 H at 1.22 Å, 2 Li at 2.55 Å, 3 K at 3.30–3.32 Å
B ×4 at 0.4214 0.2500 0.7608; neighbours 4 H at 1.22 Å, 2 Li at 2.44–2.48 Å, 4 K at 3.30–3.34 Å
H ×8 at 0.8364 0.4714 0.4799; neighbours 1 B at 1.22 Å, 1 Li at 1.95 Å, 1 K at 2.74 Å
H ×4 at 0.7269 0.2500 0.3629; neighbours 1 B at 1.22 Å, 2 Li at 2.31 Å, 2 K at 2.93–3.17 Å
H ×4 at 0.6127 0.2500 0.4995; neighbours 1 B at 1.22 Å, 3 K at 2.68–2.83 Å
H ×8 at 0.4837 0.4782 0.7984; neighbours 1 B at 1.22 Å, 1 Li at 2.03 Å, 2 K at 2.81–2.97 Å
H ×4 at 0.2666 0.2500 0.7780; neighbours 1 B at 1.22 Å, 1 Li at 1.99 Å, 2 K at 2.65 Å
H ×4 at 0.4469 0.2500 0.6692; neighbours 1 B at 1.22 Å, 1 Li at 2.09 Å, 2 K at 2.76 Å
Volume 111.9 Å³ per formula unit, formation energy -4.90 eV per formula unit

ZnBiTiO5
Space group P2_1/c (No. 14), 64 atoms in the conventional cell
Cell: a = 5.065 Å, b = 15.346 Å, c = 10.493 Å, β = 91.57 °
Ti ×4 at 0.4182 0.6081 0.3456; neighbours 6 O at 1.81–2.22 Å
Ti ×4 at 0.1064 0.3930 0.8501; neighbours 6 O at 1.74–2.32 Å
Zn ×4 at 0.9943 0.4737 0.3672; neighbours 5 O at 1.96–2.27 Å
Zn ×4 at 0.4683 0.4701 0.1333; neighbours 5 O at 1.94–2.21 Å
Bi ×4 at 0.6780 0.2104 0.8603; neighbours 6 O at 2.22–2.54 Å
Bi ×4 at 0.8315 0.7771 0.3574; neighbours 6 O at 2.05–2.26 Å
O ×4 at 0.1329 0.6985 0.2861; neighbours 2 Ti at 2.09–2.32 Å, 2 Bi at 2.10–2.30 Å
O ×4 at 0.7783 0.0594 0.0314; neighbours 1 Ti at 1.81 Å, 2 Zn at 2.03–2.13 Å
O ×4 at 0.7233 0.9557 0.5363; neighbours 1 Ti at 1.74 Å, 2 Zn at 2.02 Å
O ×4 at 0.0223 0.1403 0.7833; neighbours 1 Zn at 1.96 Å, 2 Bi at 2.10–2.22 Å
O ×4 at 0.4919 0.8472 0.3261; neighbours 1 Zn at 1.94 Å, 2 Bi at 2.05–2.29 Å
O ×4 at 0.3719 0.3084 0.7913; neighbours 2 Ti at 1.98–2.22 Å, 2 Bi at 2.26 Å
O ×4 at 0.1968 0.5455 0.2082; neighbours 2 Ti at 1.89–2.04 Å, 2 Zn at 1.98–2.27 Å
O ×4 at 0.6254 0.8178 0.9553; neighbours 1 Ti at 1.91 Å, 2 Bi at 2.08–2.54 Å
O ×4 at 0.6912 0.9643 0.7896; neighbours 2 Ti at 1.88–2.12 Å, 2 Zn at 1.96–2.21 Å
O ×4 at 0.0323 0.6875 0.0231; neighbours 1 Ti at 1.96 Å, 2 Bi at 2.06–2.45 Å
Volume 101.9 Å³ per formula unit, formation energy -15.93 eV per formula unit